## Crystal structures (calculated, machine-learned potential, ±0.05 eV/atom)

### Mg3Pt
Space group P6_3cm (No. 185), 24 atoms in the conventional cell
Cell: a = 7.886 Å, c = 8.298 Å
Mg ×2 at 0.0000 0.0000 0.3222; neighbours 3 Pt at 2.64 Å, 9 Mg at 2.97–3.12 Å
Mg ×4 at 0.3333 0.6667 0.2148; neighbours 3 Pt at 2.67 Å, 9 Mg at 3.04–3.43 Å
Mg ×6 at 0.2833 0.2833 0.0856; neighbours 4 Pt at 2.75–3.38 Å, 8 Mg at 2.94–3.12 Å
Mg ×6 at 0.3745 0.3745 0.4289; neighbours 4 Pt at 2.75–3.13 Å, 9 Mg at 2.94–3.43 Å
Pt ×6 at 0.3275 0.3275 0.7569; neighbours 11 Mg at 2.64–3.38 Å
Volume 74.5 Å³ per formula unit, formation energy −0.549 eV/atom
Same arrangement of atoms: Na3As, Mg3Rh, Mg3Pd, AuCd3

---

### MgPt5
Space group Cm (No. 8), 12 atoms in the conventional cell
Cell: a = 10.261 Å, b = 2.756 Å, c = 6.627 Å, β = 106.42 °
Mg ×2 at 0.3887 0.0000 0.2781; neighbours 10 Pt at 2.69–2.80 Å, 2 Mg at 2.76 Å
Pt ×2 at 0.4998 0.5000 0.9993; neighbours 10 Pt at 2.73–2.82 Å, 2 Mg at 2.79 Å
Pt ×2 at 0.2270 0.5000 0.9550; neighbours 2 Mg at 2.69 Å, 10 Pt at 2.73–2.86 Å
Pt ×2 at 0.3333 0.0000 0.6677; neighbours 11 Pt at 2.74–2.81 Å, 1 Mg at 2.80 Å
Pt ×2 at 0.0524 0.0000 0.6034; neighbours 2 Mg at 2.71 Å, 10 Pt at 2.76–2.86 Å
Pt ×2 at 0.1655 0.5000 0.3298; neighbours 9 Pt at 2.73–2.78 Å, 3 Mg at 2.76 Å
Volume 89.9 Å³ per formula unit, formation energy −0.289 eV/atom

* * *

## Crystal structure

Mg2Pt
Space group I4/mcm (No. 140), 12 atoms in the conventional cell
Cell: a = 6.303 Å, c = 5.608 Å
Mg ×8 at 0.3164 0.1836 0.5000; neighbours 4 Pt at 2.70 Å, 7 Mg at 3.04–3.27 Å
Pt ×4 at 0.5000 0.5000 0.7500; neighbours 8 Mg at 2.70 Å, 2 Pt at 2.80 Å
Volume 55.7 Å³ per formula unit, formation energy -0.654 eV/atom